Crystal structure (computed, from a machine-learned potential, ±0.03 eV per atom)

### SrEuO2
Space group R-3m (No. 166), 12 atoms in the conventional cell
Cell: a = 3.622 Å, c = 17.736 Å
Sr ×3 at 0.0000 0.0000 0.0000; neighbours 6 O at 2.57 Å
Eu ×3 at 0.3333 0.6667 0.1667; neighbours 6 O at 2.56 Å
O ×6 at 0.6667 0.3333 0.0839; neighbours 3 Eu at 2.56 Å, 3 Sr at 2.57 Å
Volume 67.2 Å³ per formula unit, formation energy −12.30 eV per formula unit